Crystal structures (calculated, ±3 kJ/mol per atom)

### Rb3BiF6
Space group Fm-3m (No. 225), 40 atoms in the conventional cell
Cell: a = 9.664 Å
Rb ×8; neighbours 12 F at 3.42 Å
Rb ×4; neighbours 6 F at 2.60 Å
Bi ×4; neighbours 6 F at 2.23 Å
F ×24; neighbours 1 Bi at 2.23 Å, 5 Rb at 2.60–3.42 Å
Volume 225.7 Å³ per formula unit, formation energy -2566 kJ/mol

### RbBiF6
Space group R-3 (No. 148), 24 atoms in the conventional cell
Cell: a = 7.625 Å, c = 7.706 Å
Rb ×3; neighbours 12 F at 2.92–3.10 Å
Bi ×3; neighbours 6 F at 1.98 Å
F ×18; neighbours 1 Bi at 1.98 Å, 2 Rb at 2.92–3.10 Å
Volume 129.3 Å³ per formula unit, formation energy -1742 kJ/mol


### RbBi3F10
Space group Fm-3m (No. 225), 112 atoms in the conventional cell
Cell: a = 11.931 Å
Rb ×8; neighbours 16 F at 2.81–3.32 Å
Bi ×24; neighbours 8 F at 2.26–2.45 Å
F ×48; neighbours 2 Bi at 2.26 Å, 2 Rb at 3.32 Å
F ×32; neighbours 3 Bi at 2.45 Å, 1 Rb at 2.81 Å
Volume 212.3 Å³ per formula unit, formation energy -3362 kJ/mol
Same arrangement of atoms: KBi3F10, KEr3F10, KDy3F10, RbSm3F10

---

### Rb2TlBiF6
Space group Fm-3m (No. 225), 40 atoms in the conventional cell
Cell: a = 9.646 Å
Rb ×8; neighbours 12 F at 3.42 Å
Tl ×4; neighbours 6 F at 2.59 Å
Bi ×4; neighbours 6 F at 2.23 Å
F ×24; neighbours 1 Bi at 2.23 Å, 1 Tl at 2.59 Å, 4 Rb at 3.42 Å
Volume 224.4 Å³ per formula unit, formation energy -2316 kJ/mol
Same arrangement of atoms: Eu2ZrSnO6, K2LiYBr6, Rb2AgLuCl6, MgLu2TiO6

---

### SrBiS2F
Space group P2_1/m (No. 11), 10 atoms in the conventional cell
Cell: a = 4.071 Å, b = 4.015 Å, c = 13.803 Å, β = 90.04 °
Sr ×2; neighbours 4 F at 2.47–2.48 Å, 4 S at 3.09 Å
Bi ×2; neighbours 6 S at 2.47–3.41 Å
S ×2; neighbours 5 Bi at 2.69–3.41 Å
S ×2; neighbours 1 Bi at 2.47 Å, 4 Sr at 3.09 Å
F ×2; neighbours 4 Sr at 2.47–2.48 Å
Volume 112.8 Å³ per formula unit, formation energy -934 kJ/mol